Crystal structures of Li6Ti9O20 (calculated, from a machine-learned potential, ±7 meV/atom)

1) C2, 361.7 Å³ per formula unit, relative energy 0 meV/atom; a = 10.204 Å, b = 5.898 Å, c = 24.282 Å, β = 98.1 °
   Li: 4 to 6 O at 1.93–2.14 Å
   Ti: 6 O at 1.78–2.15 Å, 0 to 2 Ti at 2.89 Å
   O: 2 to 3 Ti at 1.78–2.15 Å, 1 to 2 Li at 1.93–2.14 Å
2) P1, 363.9 Å³ per formula unit, relative energy 10 meV/atom; a = 5.901 Å, b = 5.902 Å, c = 48.346 Å, α = 86.5 °, β = 86.5 °, γ = 60.1 °
   Li: 4 to 6 O at 1.87–2.29 Å
   Ti: 6 O at 1.76–2.25 Å, 0 to 2 Ti at 2.89 Å
   O: 2 to 3 Ti at 1.76–2.25 Å, 1 to 2 Li at 1.87–2.29 Å